# Crystal structures (computed, ±0.03 eV per atom)

Ba2NdGaS5
Space group Fmmm (No. 69), 72 atoms in the conventional cell
Cell: a = 11.323 Å, b = 11.524 Å, c = 13.471 Å
Ba ×8 at 0.2500 0.7500 0.7500; neighbours 10 S at 3.36–3.45 Å
Ba ×8 at 0.5000 0.6560 0.5000; neighbours 8 S at 2.99–3.22 Å
Nd ×8 at 0.3345 0.5000 0.0000; neighbours 8 S at 2.80–3.10 Å
Ga ×8 at 0.5000 0.0000 0.7516; neighbours 4 S at 2.23–2.26 Å
S ×16 at 0.5000 0.6409 0.8623; neighbours 1 Ga at 2.23 Å, 3 Ba at 2.99–3.45 Å, 2 Nd at 3.10 Å
S ×16 at 0.3413 0.0000 0.8534; neighbours 1 Ga at 2.26 Å, 1 Nd at 2.80 Å, 4 Ba at 3.22–3.36 Å
S ×8 at 0.7500 0.7500 0.5000; neighbours 4 Ba at 3.03–3.37 Å, 2 Nd at 3.04 Å
Volume 219.7 Å³ per formula unit, formation energy -18.32 eV per formula unit

---

BaGa12O19
Space group P6_3mc (No. 186), 64 atoms in the conventional cell
Cell: a = 5.787 Å, c = 22.882 Å
Ba ×2 at 0.6667 0.3333 0.2488; neighbours 12 O at 2.83–2.90 Å
Ga ×6 at 0.8311 0.6623 0.3919; neighbours 6 O at 1.88–2.06 Å
Ga ×6 at 0.8326 0.6652 0.1088; neighbours 6 O at 1.89–2.09 Å
Ga ×2 at 0.6667 0.3333 0.8107; neighbours 6 O at 1.94–2.04 Å
Ga ×2 at 0.6667 0.3333 0.9727; neighbours 4 O at 1.88 Å
Ga ×2 at 0.0000 0.0000 0.5003; neighbours 6 O at 1.95–1.97 Å
Ga ×2 at 0.6667 0.3333 0.5275; neighbours 4 O at 1.86–1.88 Å
Ga ×2 at 0.0000 0.0000 0.7594; neighbours 4 O at 1.84–2.08 Å
Ga ×2 at 0.6667 0.3333 0.6893; neighbours 6 O at 1.94–2.07 Å
O ×6 at 0.8445 0.6889 0.5515; neighbours 4 Ga at 1.86–2.09 Å
O ×6 at 0.8452 0.6905 0.9475; neighbours 4 Ga at 1.88–2.06 Å
O ×6 at 0.5024 0.4976 0.1484; neighbours 3 Ga at 1.89–1.94 Å, 1 Ba at 2.83 Å
O ×6 at 0.5028 0.4972 0.3519; neighbours 3 Ga at 1.88–1.94 Å, 1 Ba at 2.87 Å
O ×6 at 0.8178 0.6356 0.7510; neighbours 3 Ga at 1.84–2.07 Å, 2 Ba at 2.90 Å
O ×2 at 0.6667 0.3333 0.0548; neighbours 4 Ga at 1.88–2.07 Å
O ×2 at 0.0000 0.0000 0.3502; neighbours 4 Ga at 1.94–2.08 Å
O ×2 at 0.0000 0.0000 0.6474; neighbours 3 Ga at 1.90 Å
O ×2 at 0.6667 0.3333 0.4452; neighbours 4 Ga at 1.88–2.05 Å
Volume 331.8 Å³ per formula unit, formation energy -75.50 eV per formula unit

---

BaGa2O4
Space group P6_3 (No. 173), 168 atoms in the conventional cell
Cell: a = 18.560 Å, c = 8.629 Å
Ba ×2 at 0.0000 0.0000 0.7027; neighbours 12 O at 2.72–3.57 Å
Ba ×2 at 0.6667 0.3333 0.1444; neighbours 9 O at 2.67–3.20 Å
Ba ×6 at 0.4877 0.4888 0.1791; neighbours 7 O at 2.64–3.14 Å
Ba ×6 at 0.1684 0.3326 0.1688; neighbours 7 O at 2.59–3.11 Å
Ba ×6 at 0.8596 0.6637 0.1715; neighbours 10 O at 2.61–3.53 Å
Ba ×2 at 0.6667 0.3333 0.6455; neighbours 12 O at 2.76–3.57 Å
Ga ×6 at 0.8340 0.9875 0.4778; neighbours 4 O at 1.83 Å
Ga ×6 at 0.3282 0.5010 0.8675; neighbours 4 O at 1.83–1.85 Å
Ga ×6 at 0.0132 0.8388 0.8714; neighbours 4 O at 1.83–1.85 Å
Ga ×6 at 0.6704 0.6709 0.9583; neighbours 4 O at 1.79–1.85 Å
Ga ×6 at 0.8341 0.4958 0.4676; neighbours 4 O at 1.83–1.85 Å
Ga ×6 at 0.4929 0.1710 0.9724; neighbours 4 O at 1.83 Å
Ga ×6 at 0.6605 0.6606 0.3695; neighbours 4 O at 1.81–1.85 Å
Ga ×6 at 0.4879 0.6546 0.3650; neighbours 4 O at 1.83–1.85 Å
O ×6 at 0.1062 0.9002 0.3579; neighbours 2 Ga at 1.83 Å, 3 Ba at 2.61–3.57 Å
O ×6 at 0.2862 0.3909 0.3806; neighbours 2 Ga at 1.83–1.84 Å, 2 Ba at 2.63–3.45 Å
O ×6 at 0.6049 0.3857 0.3691; neighbours 2 Ga at 1.83 Å, 2 Ba at 2.67–3.01 Å
O ×6 at 0.8816 0.4359 0.9699; neighbours 2 Ga at 1.84 Å, 2 Ba at 2.65–3.14 Å
O ×6 at 0.9881 0.6475 0.6619; neighbours 2 Ga at 1.79 Å, 2 Ba at 3.07–3.11 Å
O ×6 at 0.0618 0.6118 0.9248; neighbours 2 Ga at 1.85 Å, 2 Ba at 2.72–2.91 Å
O ×6 at 0.1105 0.4025 0.4295; neighbours 2 Ga at 1.85 Å, 2 Ba at 2.62–3.05 Å
O ×6 at 0.2752 0.7211 0.3872; neighbours 2 Ga at 1.83 Å, 2 Ba at 2.76–2.86 Å
O ×6 at 0.8077 0.2829 0.1721; neighbours 2 Ga at 1.83 Å, 2 Ba at 2.61–3.20 Å
O ×6 at 0.6431 0.0720 0.3598; neighbours 2 Ga at 1.85 Å, 2 Ba at 2.64–3.06 Å
O ×6 at 0.6173 0.1533 0.6632; neighbours 2 Ga at 1.84 Å, 2 Ba at 2.64–2.99 Å
O ×6 at 0.9397 0.8862 0.4689; neighbours 2 Ga at 1.84 Å, 2 Ba at 2.72–2.94 Å
O ×6 at 0.2759 0.0400 0.4576; neighbours 2 Ga at 1.84 Å, 3 Ba at 2.71–3.53 Å
O ×6 at 0.9534 0.7364 0.4199; neighbours 2 Ga at 1.84 Å, 2 Ba at 2.66–2.91 Å
O ×6 at 0.1911 0.0560 0.1744; neighbours 2 Ga at 1.84 Å, 2 Ba at 2.65–3.17 Å
O ×6 at 0.7740 0.2354 0.4889; neighbours 2 Ga at 1.83 Å, 3 Ba at 2.59–3.57 Å
Volume 107.3 Å³ per formula unit, formation energy -18.24 eV per formula unit

---

Ba3Ga4O9
Space group P-1 (No. 2), 32 atoms in the conventional cell
Cell: a = 6.996 Å, b = 8.253 Å, c = 9.923 Å, α = 85.30 °, β = 73.95 °, γ = 73.72 °
Ba ×2 at 0.0525 0.0565 0.6877; neighbours 8 O at 2.62–3.57 Å
Ba ×2 at 0.1784 0.5643 0.6597; neighbours 7 O at 2.60–3.62 Å
Ba ×2 at 0.2980 0.2184 0.9649; neighbours 7 O at 2.50–3.59 Å
Ga ×2 at 0.4062 0.1793 0.3029; neighbours 4 O at 1.83–1.88 Å
Ga ×2 at 0.3327 0.5574 0.2288; neighbours 4 O at 1.83–1.85 Å
Ga ×2 at 0.7421 0.2658 0.0666; neighbours 4 O at 1.81–1.88 Å
Ga ×2 at 0.5648 0.1842 0.5863; neighbours 4 O at 1.80–1.87 Å
O ×2 at 0.2624 0.0280 0.3899; neighbours 2 Ga at 1.83–1.87 Å, 2 Ba at 2.80–2.91 Å
O ×2 at 0.2206 0.3777 0.2732; neighbours 2 Ga at 1.83 Å, 2 Ba at 2.60–3.28 Å
O ×2 at 0.1946 0.7191 0.1250; neighbours 2 Ga at 1.83 Å, 2 Ba at 2.62–3.59 Å
O ×2 at 0.5720 0.1181 0.1211; neighbours 2 Ga at 1.88 Å, 3 Ba at 2.70–3.57 Å
O ×2 at 0.0329 0.8017 0.8653; neighbours 1 Ga at 1.81 Å, 3 Ba at 2.50–2.73 Å
O ×2 at 0.3045 0.2357 0.6970; neighbours 1 Ga at 1.80 Å, 3 Ba at 2.62–2.64 Å
O ×2 at 0.2843 0.6697 0.3938; neighbours 2 Ga at 1.85–1.86 Å, 3 Ba at 2.68–3.62 Å
O ×2 at 0.5882 0.2071 0.3962; neighbours 2 Ga at 1.84 Å, 2 Ba at 2.75–2.80 Å
O ×2 at 0.6098 0.4842 0.1388; neighbours 2 Ga at 1.84–1.88 Å, 2 Ba at 2.74 Å
Volume 264.3 Å³ per formula unit, formation energy -42.84 eV per formula unit

---

Ba5Ga6O14
Space group Cmc2_1 (No. 36), 100 atoms in the conventional cell
Cell: a = 12.020 Å, b = 11.666 Å, c = 11.390 Å
Ba ×8 at 0.8460 0.6341 0.9358; neighbours 7 O at 2.53–3.31 Å
Ba ×8 at 0.6433 0.8339 0.8679; neighbours 8 O at 2.56–3.59 Å
Ba ×4 at 0.5000 0.4889 0.4069; neighbours 8 O at 2.55–3.10 Å
Ga ×8 at 0.7407 0.5956 0.6501; neighbours 4 O at 1.85–1.87 Å
Ga ×8 at 0.6365 0.6552 0.1722; neighbours 4 O at 1.81–1.92 Å
Ga ×4 at 0.5000 0.6993 0.6270; neighbours 4 O at 1.78–1.88 Å
Ga ×4 at 0.5000 0.0074 0.6487; neighbours 4 O at 1.82–1.89 Å
O ×8 at 0.8717 0.5572 0.5704; neighbours 2 Ga at 1.87 Å, 2 Ba at 2.64–2.73 Å
O ×8 at 0.7054 0.5262 0.2471; neighbours 2 Ga at 1.85–1.92 Å, 3 Ba at 2.80–3.31 Å
O ×8 at 0.7193 0.7767 0.2372; neighbours 2 Ga at 1.85–1.88 Å, 2 Ba at 2.57–2.61 Å
O ×8 at 0.6501 0.6508 0.0144; neighbours 1 Ga at 1.81 Å, 3 Ba at 2.53–2.72 Å
O ×8 at 0.6271 0.6433 0.5492; neighbours 2 Ga at 1.87 Å, 3 Ba at 2.86–3.46 Å
O ×4 at 0.5000 0.0055 0.8084; neighbours 1 Ga at 1.82 Å, 4 Ba at 2.73–2.79 Å
O ×4 at 0.5000 0.1448 0.0925; neighbours 2 Ga at 1.86–1.89 Å, 4 Ba at 2.57–3.59 Å
O ×4 at 0.5000 0.6635 0.2439; neighbours 2 Ga at 1.84 Å, 1 Ba at 2.76 Å
O ×4 at 0.5000 0.6935 0.7836; neighbours 1 Ga at 1.78 Å, 3 Ba at 2.55 Å
Volume 399.3 Å³ per formula unit, formation energy -66.25 eV per formula unit

---

Ba6Pr2Ga4O15
Space group P2/c (No. 13), 54 atoms in the conventional cell
Cell: a = 8.056 Å, b = 5.994 Å, c = 18.599 Å, β = 90.94 °
Ba ×4 at 0.9961 0.2427 0.0788; neighbours 10 O at 2.51–3.45 Å
Ba ×4 at 0.5300 0.2439 0.0926; neighbours 9 O at 2.70–3.27 Å
Ba ×2 at 0.5000 0.2931 0.7500; neighbours 10 O at 2.63–3.62 Å
Ba ×2 at 0.0000 0.3425 0.7500; neighbours 8 O at 2.66–3.00 Å
Pr ×4 at 0.7454 0.2538 0.9092; neighbours 6 O at 2.29–2.43 Å
Ga ×4 at 0.7455 0.2561 0.5603; neighbours 4 O at 1.85–1.87 Å
Ga ×4 at 0.7284 0.2145 0.2641; neighbours 4 O at 1.81–1.87 Å
O ×2 at 0.5000 0.7904 0.7500; neighbours 2 Ga at 1.85 Å, 4 Ba at 2.95–3.01 Å
O ×4 at 0.7355 0.4807 0.0084; neighbours 1 Ga at 1.85 Å, 1 Pr at 2.29 Å, 4 Ba at 2.70–3.27 Å
O ×4 at 0.5530 0.2314 0.6123; neighbours 1 Ga at 1.85 Å, 1 Pr at 2.43 Å, 3 Ba at 2.63–3.17 Å
O ×4 at 0.7302 0.9741 0.9925; neighbours 1 Ga at 1.87 Å, 1 Pr at 2.29 Å, 4 Ba at 2.90–3.11 Å
O ×4 at 0.8088 0.6726 0.6816; neighbours 1 Ga at 1.81 Å, 4 Ba at 2.51–3.62 Å
O ×4 at 0.7535 0.5769 0.8383; neighbours 1 Ga at 1.87 Å, 1 Pr at 2.34 Å, 4 Ba at 2.74–3.11 Å
O ×4 at 0.7720 0.0641 0.7993; neighbours 1 Ga at 1.83 Å, 1 Pr at 2.35 Å, 3 Ba at 2.66–3.45 Å
O ×4 at 0.9632 0.2367 0.5928; neighbours 1 Ga at 1.85 Å, 1 Pr at 2.35 Å, 4 Ba at 2.90–3.21 Å
Volume 449.0 Å³ per formula unit, formation energy -79.87 eV per formula unit

# Crystal structures (±1.2 kcal/mol per atom)

Ba5GaRu2O11
Space group Pnma (No. 62), 76 atoms in the conventional cell
Cell: a = 18.853 Å, b = 5.797 Å, c = 11.035 Å
Ba ×4 at 0.5264 0.2500 0.6072
Ba ×4 at 0.3631 0.2500 0.8092
Ba ×4 at 0.2508 0.2500 0.1316
Ba ×4 at 0.3285 0.2500 0.4522
Ba ×4 at 0.0669 0.2500 0.5299
Ga ×4 at 0.1904 0.2500 0.7633
Ru ×4 at 0.4367 0.2500 0.2028
Ru ×4 at 0.0690 0.2500 0.2068
O ×4 at 0.4104 0.2500 0.0391
O ×4 at 0.1505 0.2500 0.3110
O ×4 at 0.2519 0.2500 0.6382
O ×8 at 0.1004 0.0126 0.1044
O ×8 at 0.0160 0.0201 0.3196
O ×4 at 0.4719 0.2500 0.3770
O ×4 at 0.2326 0.2500 0.9108
O ×8 at 0.3653 0.4916 0.2504
Volume 301.5 Å³ per formula unit, formation energy -1044 kcal/mol

---

BaZn3ScGaO7
Space group P6_3mc (No. 186), 26 atoms in the conventional cell
Cell: a = 6.194 Å, c = 10.042 Å
Ba ×2 at 0.3333 0.6667 0.4909
Sc ×2 at 0.3333 0.6667 0.1315
Zn ×6 at 0.8278 0.6555 0.3118
Ga ×2 at 0.0000 0.0000 0.5634
O ×6 at 0.4913 0.9826 0.2487
O ×2 at 0.0000 0.0000 0.7469
O ×6 at 0.8357 0.6715 0.5075
Volume 166.8 Å³ per formula unit, formation energy -767 kcal/mol

---

BaGa2P2
Space group P2_1/c (No. 14), 20 atoms in the conventional cell
Cell: a = 7.294 Å, b = 9.661 Å, c = 7.397 Å, β = 115.41 °
Ba ×4 at 0.5810 0.3980 0.2743
Ga ×4 at 0.9393 0.7114 0.3730
Ga ×4 at 0.9393 0.0130 0.2613
P ×4 at 0.7931 0.1132 0.4691
P ×4 at 0.2649 0.3221 0.4471
Volume 117.7 Å³ per formula unit, formation energy -92 kcal/mol

---

Ba3Ga3P5
Space group R-3c (No. 167), 198 atoms in the conventional cell
Cell: a = 14.567 Å, c = 28.776 Å
Ba ×36 at 0.8020 0.6896 0.3386
Ba ×12 at 0.0000 0.0000 0.3980
Ba ×6 at 0.0000 0.0000 0.2500
Ga ×36 at 0.7011 0.8939 0.3824
Ga ×18 at 0.3966 0.3333 0.5833
P ×36 at 0.7998 0.9345 0.3114
P ×36 at 0.7751 0.8158 0.4303
P ×18 at 0.0422 0.3333 0.5833
Volume 293.8 Å³ per formula unit, formation energy -236 kcal/mol